Relaxed crystal structures (computed, machine-learned potential, ±0.03 eV per atom)

Li2MnF6
Space group P-31c (No. 163), 18 atoms in the conventional cell
Cell: a = 4.884 Å, c = 8.746 Å
Li ×2 at 0.3333 0.6667 0.2500; neighbours 6 F at 1.97 Å
Li ×2 at 0.0000 0.0000 0.0000; neighbours 6 F at 2.07 Å
Mn ×2 at 0.3333 0.6667 0.7500; neighbours 6 F at 1.80 Å
F ×12 at 0.3360 0.9731 0.6343; neighbours 1 Mn at 1.80 Å, 2 Li at 1.97–2.07 Å
Volume 90.3 Å³ per formula unit, formation energy -25.25 eV per formula unit

Cs2RuO4
Space group Pnma (No. 62), 28 atoms in the conventional cell
Cell: a = 8.458 Å, b = 6.373 Å, c = 11.362 Å
Cs ×4 at 0.6631 0.7500 0.5876; neighbours 11 O at 3.00–3.92 Å
Cs ×4 at 0.0127 0.2500 0.7011; neighbours 9 O at 3.01–3.45 Å
Ru ×4 at 0.2731 0.2500 0.0786; neighbours 4 O at 1.77–1.78 Å
O ×8 at 0.6949 0.0227 0.3524; neighbours 1 Ru at 1.78 Å, 5 Cs at 3.01–3.55 Å
O ×4 at 0.0183 0.7500 0.5845; neighbours 1 Ru at 1.77 Å, 5 Cs at 3.00–3.92 Å
O ×4 at 0.2025 0.2500 0.9308; neighbours 1 Ru at 1.78 Å, 5 Cs at 3.02–3.57 Å
Volume 153.1 Å³ per formula unit, formation energy -9.83 eV per formula unit

PdZrF6
Space group R-3 (No. 148), 24 atoms in the conventional cell
Cell: a = 5.357 Å, c = 14.719 Å
Zr ×3 at 0.3333 0.6667 0.1667; neighbours 6 F at 2.01 Å
Pd ×3 at 0.0000 0.0000 0.0000; neighbours 6 F at 2.15 Å
F ×18 at 0.3717 0.3835 0.2461; neighbours 1 Zr at 2.01 Å, 1 Pd at 2.15 Å
Volume 121.9 Å³ per formula unit, formation energy -23.39 eV per formula unit


Relaxed crystal structures (±0.05 eV/atom)

RbNSO
Space group P2_12_12_1 (No. 19), 16 atoms in the conventional cell
Cell: a = 6.609 Å, b = 7.156 Å, c = 7.759 Å
Rb ×4 at 0.7483 0.1134 0.6375; neighbours 3 O at 2.86–3.06 Å, 3 N at 2.93–3.07 Å
S ×4 at 0.7565 0.6041 0.6169; neighbours 1 N at 1.47 Å, 1 O at 1.50 Å
N ×4 at 0.5619 0.5047 0.6060; neighbours 1 S at 1.47 Å, 3 Rb at 2.93–3.07 Å
O ×4 at 0.4516 0.0031 0.3885; neighbours 1 S at 1.50 Å, 3 Rb at 2.86–3.06 Å
Volume 91.7 Å³ per formula unit, formation energy −0.806 eV/atom

NaDyH2S2O9
Space group P3_121 (No. 152), 45 atoms in the conventional cell
Cell: a = 6.808 Å, c = 12.635 Å
Na ×3 at 0.5274 0.5274 0.5000; neighbours 8 O at 2.36–2.88 Å
Dy ×3 at 0.5639 0.5639 0.0000; neighbours 9 O at 2.36–2.47 Å
H ×6 at 0.9531 0.0437 0.9560; neighbours 1 O at 0.96 Å
S ×6 at 0.5579 0.5437 0.7588; neighbours 4 O at 1.46–1.48 Å
O ×6 at 0.6168 0.7424 0.8273; neighbours 1 S at 1.48 Å, 1 Na at 2.40 Å, 1 Dy at 2.43 Å
O ×6 at 0.3793 0.5066 0.6834; neighbours 1 S at 1.46 Å, 1 Dy at 2.39 Å, 1 Na at 2.50 Å
O ×6 at 0.7591 0.5860 0.6980; neighbours 1 S at 1.47 Å, 1 Dy at 2.36 Å, 1 Na at 2.88 Å
O ×6 at 0.4851 0.3520 0.8323; neighbours 1 S at 1.47 Å, 1 Na at 2.36 Å, 1 Dy at 2.47 Å
O ×3 at 0.9137 0.9137 0.0000; neighbours 2 H at 0.96 Å, 1 Dy at 2.38 Å
Volume 169.1 Å³ per formula unit, formation energy −2.114 eV/atom
Same arrangement of atoms: NaGdH2S2O9, NaTbH2S2O9, NaNdH2S2O9

Na2Al17H6B7Si11O62
Space group P1 (No. 1), 105 atoms in the conventional cell
Cell: a = 9.354 Å, b = 9.361 Å, c = 13.059 Å, α = 98.73 °, β = 98.91 °, γ = 114.47 °
Na: neighbours 9 to 10 O at 2.31–2.94 Å
Al: neighbours 5 to 6 O at 1.77–2.07 Å
Si: neighbours 4 O at 1.55–1.65 Å
B: neighbours 3 to 4 O at 1.34–1.50 Å
H: neighbours 1 O at 0.97 Å
O: neighbours 0 to 2 Si at 1.55–1.65 Å, 0 to 3 Al at 1.77–2.07 Å, 0 to 1 B at 1.34–1.50 Å, 0 to 1 Na at 2.31–2.94 Å, 0 to 1 H at 0.97 Å
Volume 998.1 Å³ per formula unit, formation energy −3.051 eV/atom